Relaxed crystal structure (calculated, ±0.03 eV per atom)

Li7Co3Mn2O12
Space group Cm (No. 8), 48 atoms in the conventional cell
Cell: a = 14.982 Å, b = 2.808 Å, c = 10.105 Å, β = 110.82 °
Li ×2 at 0.1608 0.0000 0.2907; neighbours 5 O at 1.91–2.24 Å
Li ×2 at 0.3285 0.5000 0.7314; neighbours 6 O at 1.90–2.24 Å
Li ×2 at 0.4989 0.0000 0.2707; neighbours 6 O at 1.90–2.24 Å
Li ×2 at 0.3328 0.5000 0.2609; neighbours 6 O at 1.95–2.27 Å
Li ×2 at 0.4978 0.0000 0.7361; neighbours 6 O at 1.94–2.26 Å
Li ×2 at 0.1742 0.0000 0.7159; neighbours 5 O at 1.92–2.17 Å
Li ×2 at 0.1652 0.5000 0.5008; neighbours 6 O at 2.03–2.11 Å
Mn ×2 at 0.4977 0.5000 0.0102; neighbours 6 O at 1.88–1.94 Å, 2 Mn at 2.81 Å
Mn ×2 at 0.1688 0.5000 0.9968; neighbours 6 O at 1.92–2.26 Å, 2 Mn at 2.81 Å
Co ×2 at 0.3323 0.0000 0.9902; neighbours 6 O at 1.90–1.93 Å
Co ×2 at 0.0012 0.0000 0.5010; neighbours 6 O at 1.82–1.97 Å
Co ×2 at 0.3305 0.0000 0.4991; neighbours 6 O at 1.82–1.97 Å
O ×2 at 0.0711 0.5000 0.1231; neighbours 3 Mn at 1.89–2.26 Å, 3 Li at 2.13–2.24 Å
O ×2 at 0.2595 0.0000 0.6124; neighbours 1 Co at 1.82 Å, 5 Li at 1.90–2.03 Å
O ×2 at 0.4098 0.5000 0.1038; neighbours 1 Mn at 1.88 Å, 2 Co at 1.92 Å, 3 Li at 2.24–2.27 Å
O ×2 at 0.2514 0.0000 0.1005; neighbours 1 Co at 1.92 Å, 2 Mn at 1.92 Å, 2 Li at 2.16 Å
O ×2 at 0.4135 0.5000 0.6071; neighbours 3 Co at 1.93–1.97 Å, 3 Li at 2.02–2.08 Å
O ×2 at 0.0743 0.5000 0.6161; neighbours 2 Co at 1.90 Å, 4 Li at 1.94–2.08 Å
O ×2 at 0.2574 0.5000 0.3836; neighbours 2 Co at 1.90 Å, 4 Li at 1.95–2.11 Å
O ×2 at 0.4229 0.0000 0.8944; neighbours 2 Mn at 1.91 Å, 1 Co at 1.93 Å, 3 Li at 2.24–2.26 Å
O ×2 at 0.0716 0.0000 0.3864; neighbours 1 Co at 1.82 Å, 5 Li at 1.90–2.03 Å
O ×2 at 0.4179 0.0000 0.3931; neighbours 3 Co at 1.94–1.97 Å, 3 Li at 2.02–2.04 Å
O ×2 at 0.0804 0.0000 0.8998; neighbours 3 Mn at 1.94 Å, 2 Li at 2.19 Å
O ×2 at 0.2587 0.5000 0.8758; neighbours 2 Co at 1.90 Å, 3 Li at 2.08–2.17 Å, 1 Mn at 2.12 Å
Volume 198.6 Å³ per formula unit, formation energy -44.82 eV per formula unit